Relaxed crystal structures (computed, ±5 kJ/mol per atom)

La2ScSi2
Space group P4/mbm (No. 127), 10 atoms in the conventional cell
Cell: a = 7.424 Å, c = 4.540 Å
La ×4 at 0.6776 0.1776 0.5000; neighbours 6 Si at 3.13–3.19 Å, 4 Sc at 3.55 Å, 7 La at 3.73–4.54 Å
Sc ×2 at 0.0000 0.0000 0.0000; neighbours 4 Si at 2.97 Å, 8 La at 3.55 Å
Si ×4 at 0.1175 0.6175 0.0000; neighbours 1 Si at 2.47 Å, 2 Sc at 2.97 Å, 6 La at 3.13–3.19 Å
Volume 125.1 Å³ per formula unit, formation energy -358 kJ/mol
Same arrangement of atoms: Dy2AlGe2, Y2CdGe2, MgTm2Ge2, MgNd2Si2

---

LaScSi
Space group I4/mmm (No. 139), 12 atoms in the conventional cell
Cell: a = 4.336 Å, c = 16.029 Å
La ×4 at 0.0000 0.0000 0.3239; neighbours 5 Si at 3.20–3.29 Å, 4 Sc at 3.56 Å, 8 La at 3.87–4.34 Å
Sc ×4 at 0.0000 0.5000 0.0000; neighbours 4 Si at 2.88 Å, 4 Sc at 3.07 Å, 4 La at 3.56 Å
Si ×4 at 0.0000 0.0000 0.1185; neighbours 4 Sc at 2.88 Å, 5 La at 3.20–3.29 Å
Volume 75.4 Å³ per formula unit, formation energy -193 kJ/mol
Same arrangement of atoms: CeScSi, TbTiGe, LaScSb, GdTiGe

---

LaScSi
Space group I4/mmm (No. 139), 12 atoms in the conventional cell
Cell: a = 4.683 Å, c = 14.460 Å
La ×4 at 0.0000 0.0000 0.1449; neighbours 4 Si at 3.14 Å, 5 Sc at 3.36–3.62 Å, 9 La at 4.19–4.68 Å
Sc ×4 at 0.0000 0.0000 0.3952; neighbours 4 Si at 2.79 Å, 1 Sc at 3.03 Å, 5 La at 3.36–3.62 Å
Si ×4 at 0.0000 0.5000 0.0000; neighbours 4 Sc at 2.79 Å, 4 La at 3.14 Å
Volume 79.3 Å³ per formula unit, formation energy -77 kJ/mol
Same arrangement of atoms: PrScSi

---

LaSe2
Space group P2_1/c (No. 14), 12 atoms in the conventional cell
Cell: a = 4.465 Å, b = 8.370 Å, c = 9.442 Å, β = 109.35 °
La ×4 at 0.1080 0.7743 0.4022; neighbours 9 Se at 2.90–3.99 Å
Se ×4 at 0.5625 0.5097 0.3831; neighbours 1 Se at 2.45 Å, 5 La at 3.05–3.99 Å
Se ×4 at 0.7803 0.6266 0.1069; neighbours 4 La at 2.90–3.10 Å
Volume 83.2 Å³ per formula unit, formation energy -533 kJ/mol

---

LaSe2
Space group P4/nmm (No. 129), 6 atoms in the conventional cell, origin choice 2
Cell: a = 4.188 Å, c = 8.594 Å
La ×2 at 0.2500 0.2500 0.7254; neighbours 9 Se at 3.06–3.16 Å
Se ×2 at 0.2500 0.2500 0.3659; neighbours 5 La at 3.06–3.09 Å
Se ×2 at 0.2500 0.7500 0.0000; neighbours 4 La at 3.16 Å
Volume 75.4 Å³ per formula unit, formation energy -570 kJ/mol
Same arrangement of atoms: GdS2, SmS2, DyS2, LaS2

---

LaSe
Space group P-1 (No. 2), 4 atoms in the conventional cell
Cell: a = 4.184 Å, b = 4.184 Å, c = 15.132 Å, α = 92.05 °, β = 92.35 °, γ = 90.00 °
La ×2 at 0.7625 0.7608 0.5838; neighbours 5 Se at 3.00–3.04 Å
Se ×2 at 0.2674 0.2653 0.6177; neighbours 5 La at 3.00–3.04 Å
Volume 132.3 Å³ per formula unit, formation energy -359 kJ/mol

---

La2Se3
Space group I-42d (No. 122), 80 atoms in the conventional cell
Cell: a = 9.003 Å, c = 26.973 Å
La ×16 at 0.2422 0.1351 0.2104; neighbours 8 Se at 2.99–3.32 Å
La ×8 at 0.5000 0.5000 0.1662; neighbours 8 Se at 3.01–3.18 Å
La ×8 at 0.1200 0.7500 0.1250; neighbours 8 Se at 3.02–3.24 Å
Se ×16 at 0.8206 0.5740 0.1465; neighbours 5 La at 2.99–3.19 Å
Se ×16 at 0.4266 0.8264 0.1828; neighbours 6 La at 3.03–3.32 Å
Se ×16 at 0.3290 0.0808 0.9842; neighbours 5 La at 3.00–3.18 Å
Volume 136.6 Å³ per formula unit, formation energy -1111 kJ/mol
Same arrangement of atoms: Ce2Se3, Er2S3, Dy2S3, Pm2Se3

---

La10Se19
Space group P4_2/n (No. 86), 58 atoms in the conventional cell, origin choice 2
Cell: a = 9.410 Å, c = 17.020 Å
La ×4 at 0.7500 0.2500 0.1156; neighbours 9 Se at 3.05–3.16 Å
La ×8 at 0.0548 0.1468 0.8962; neighbours 8 Se at 3.01–3.21 Å
La ×8 at 0.9582 0.8479 0.6211; neighbours 9 Se at 3.05–3.28 Å
Se ×4 at 0.2500 0.7500 0.0654; neighbours 5 La at 3.05–3.10 Å
Se ×8 at 0.3516 0.0519 0.9372; neighbours 5 La at 3.01–3.13 Å
Se ×8 at 0.9508 0.8476 0.9264; neighbours 5 La at 3.02–3.14 Å
Se ×8 at 0.3822 0.5700 0.2494; neighbours 1 Se at 2.47 Å, 4 La at 3.05–3.25 Å
Se ×8 at 0.4729 0.8160 0.2504; neighbours 1 Se at 2.47 Å, 4 La at 3.06–3.28 Å
Se ×2 at 0.2500 0.2500 0.2500; neighbours 4 La at 3.08 Å
Volume 753.6 Å³ per formula unit, formation energy -5777 kJ/mol
Same arrangement of atoms: Sm10S19, Gd10S19, Pr10S19, Sm10Se19